Relaxed crystal structures (calculated, ±0.05 eV per atom)

MgH12P2O12
Space group P-1 (No. 2), 54 atoms in the conventional cell
Cell: a = 7.574 Å, b = 7.739 Å, c = 9.105 Å, α = 67.25 °, β = 85.12 °, γ = 73.49 °
Mg ×2 at 0.1409 0.2318 0.7925; neighbours 6 O at 2.03–2.12 Å
P ×2 at 0.0885 0.0984 0.1841; neighbours 4 O at 1.49–1.58 Å
P ×2 at 0.2364 0.4346 0.4147; neighbours 4 O at 1.50–1.58 Å
H ×2 at 0.3619 0.5015 0.0976; neighbours 1 O at 0.97 Å
H ×2 at 0.6642 0.1673 0.0721; neighbours 1 O at 0.97 Å
H ×2 at 0.3182 0.9946 0.3467; neighbours 1 O at 0.99 Å
H ×2 at 0.6036 0.5705 0.2784; neighbours 1 O at 0.96 Å
H ×2 at 0.1747 0.6262 0.0114; neighbours 1 O at 0.98 Å
H ×2 at 0.0069 0.3256 0.2886; neighbours 1 O at 1.00 Å
H ×2 at 0.1799 0.7335 0.3743; neighbours 1 O at 0.99 Å
H ×2 at 0.2980 0.0391 0.5658; neighbours 1 O at 0.99 Å
H ×2 at 0.5291 0.0376 0.1285; neighbours 1 O at 0.97 Å
H ×2 at 0.5074 0.2601 0.3712; neighbours 1 O at 1.00 Å
H ×2 at 0.6806 0.5594 0.1185; neighbours 1 O at 0.98 Å
H ×2 at 0.7870 0.1312 0.4061; neighbours 1 O at 0.98 Å
O ×2 at 0.0574 0.2261 0.0119; neighbours 1 P at 1.49 Å, 1 Mg at 2.03 Å
O ×2 at 0.4074 0.3792 0.3135; neighbours 1 H at 1.00 Å, 1 P at 1.58 Å
O ×2 at 0.6579 0.0331 0.1109; neighbours 2 H at 0.97 Å, 1 Mg at 2.09 Å
O ×2 at 0.2972 0.0558 0.2295; neighbours 1 H at 0.99 Å, 1 P at 1.58 Å
O ×2 at 0.0672 0.5036 0.3093; neighbours 1 P at 1.51 Å, 1 Mg at 2.12 Å
O ×2 at 0.6940 0.4162 0.0072; neighbours 2 H at 0.97 Å
O ×2 at 0.2474 0.2642 0.5693; neighbours 1 P at 1.50 Å, 1 Mg at 2.07 Å
O ×2 at 0.6694 0.6325 0.1873; neighbours 2 H at 0.96–0.98 Å, 1 Mg at 2.06 Å
O ×2 at 0.0363 0.9102 0.2384; neighbours 1 P at 1.50 Å, 1 Mg at 2.06 Å
O ×2 at 0.9743 0.2085 0.2911; neighbours 1 H at 1.00 Å, 1 P at 1.58 Å
O ×2 at 0.2607 0.6101 0.4494; neighbours 1 H at 0.99 Å, 1 P at 1.57 Å
O ×2 at 0.6819 0.0817 0.4539; neighbours 2 H at 0.98 Å
Volume 235.9 Å³ per formula unit, formation energy -45.29 eV per formula unit

Hg3MnF6
Space group P-1 (No. 2), 10 atoms in the conventional cell
Cell: a = 5.258 Å, b = 5.281 Å, c = 7.472 Å, α = 99.03 °, β = 94.45 °, γ = 98.28 °
Mn ×1 at 0.5000 0.5000 0.0000; neighbours 6 F at 1.85–2.10 Å
Hg ×1 at 0.0000 0.0000 0.0000; neighbours 6 F at 2.02–2.58 Å
Hg ×2 at 0.4979 0.7435 0.4617; neighbours 1 F at 2.59 Å, 1 Hg at 2.68 Å
F ×2 at 0.7522 0.6833 0.1793; neighbours 1 Mn at 1.85 Å, 2 Hg at 2.58 Å
F ×2 at 0.7022 0.1861 0.9413; neighbours 1 Hg at 2.02 Å, 1 Mn at 2.10 Å
F ×2 at 0.6770 0.6387 0.8248; neighbours 1 Mn at 1.85 Å, 1 Hg at 2.49 Å
Volume 201.7 Å³ per formula unit, formation energy -16.98 eV per formula unit